## Relaxed crystal structure (computed, machine-learned potential, ±5 kJ/mol per atom)

### WRuSn
Space group F-43m (No. 216), 12 atoms in the conventional cell
Cell: a = 6.135 Å
Sn ×4 at 0.5000 0.0000 0.5000
Ru ×4 at 0.5000 0.0000 0.0000
W ×4 at 0.7500 0.7500 0.7500
Volume 57.7 Å³ per formula unit, formation energy 192 kJ/mol
Same arrangement of atoms: VCoSb, AgCdSb, MnTcPd, TiFeTe